Crystal structures (computed, ±0.05 eV per atom)

### MgAl4H12O12
Space group P1 (No. 1), 29 atoms in the conventional cell
Cell: a = 4.910 Å, b = 6.763 Å, c = 6.924 Å, α = 80.26 °, β = 78.21 °, γ = 78.52 °
Mg ×1 at 0.2295 0.3952 0.1152; neighbours 1 H at 2.00 Å, 6 O at 2.06–2.52 Å
Al ×1 at 0.4571 0.1384 0.8133; neighbours 6 O at 1.84–1.99 Å
Al ×1 at 0.5547 0.8431 0.1641; neighbours 6 O at 1.81–1.99 Å
Al ×1 at 0.9357 0.3343 0.6628; neighbours 6 O at 1.80–1.98 Å
Al ×1 at 0.0030 0.6981 0.3560; neighbours 6 O at 1.78–2.05 Å
H ×1 at 0.6921 0.2898 0.0340; neighbours 1 O at 1.01 Å
H ×1 at 0.2023 0.7697 0.9945; neighbours 1 O at 0.96 Å
H ×1 at 0.4343 0.7098 0.5032; neighbours 1 O at 0.97 Å
H ×1 at 0.7273 0.1337 0.4575; neighbours 1 O at 0.98 Å
H ×1 at 0.7375 0.6994 0.7092; neighbours 1 O at 0.98 Å
H ×1 at 0.3655 0.3591 0.4213; neighbours 1 O at 0.98 Å
H ×1 at 0.0867 0.0468 0.1416; neighbours 1 O at 1.01 Å
H ×1 at 0.8734 0.9277 0.8408; neighbours 1 O at 0.97 Å
H ×1 at 0.2947 0.5038 0.7395; neighbours 1 O at 0.96 Å
H ×1 at 0.7060 0.4687 0.2195; neighbours 1 O at 1.02 Å
H ×1 at 0.5979 0.3171 0.2123; neighbours 1 Mg at 2.00 Å
H ×1 at 0.2318 0.9899 0.5960; neighbours 1 O at 0.98 Å
O ×1 at 0.6883 0.2843 0.8892; neighbours 1 H at 1.01 Å, 2 Al at 1.80–1.84 Å, 1 Mg at 2.52 Å
O ×1 at 0.2956 0.6891 0.0981; neighbours 1 H at 0.96 Å, 2 Al at 1.96–2.05 Å, 1 Mg at 2.06 Å
O ×1 at 0.2997 0.7930 0.4246; neighbours 1 H at 0.97 Å, 2 Al at 1.88–1.99 Å
O ×1 at 0.6820 0.2147 0.5685; neighbours 1 H at 0.98 Å, 2 Al at 1.88 Å
O ×1 at 0.7724 0.6159 0.6018; neighbours 1 H at 0.98 Å, 2 Al at 1.91–1.93 Å
O ×1 at 0.1643 0.4054 0.4201; neighbours 1 H at 0.98 Å, 2 Al at 1.87–1.99 Å, 1 Mg at 2.08 Å
O ×1 at 0.2774 0.0884 0.0921; neighbours 1 H at 1.01 Å, 2 Al at 1.95–1.99 Å, 1 Mg at 2.07 Å
O ×1 at 0.6865 0.8910 0.8800; neighbours 1 H at 0.97 Å, 2 Al at 1.87–1.93 Å
O ×1 at 0.1894 0.4008 0.8124; neighbours 1 H at 0.96 Å, 2 Al at 1.93–1.99 Å, 1 Mg at 2.14 Å
O ×1 at 0.8074 0.5901 0.1993; neighbours 1 H at 1.02 Å, 2 Al at 1.90–1.91 Å, 1 Mg at 2.25 Å
O ×1 at 0.8079 0.9356 0.2674; neighbours 2 Al at 1.78–1.81 Å
O ×1 at 0.1799 0.0660 0.7098; neighbours 1 H at 0.98 Å, 2 Al at 1.84–1.98 Å
Volume 218.6 Å³ per formula unit, formation energy -55.35 eV per formula unit

### MgAl4H12O12
Space group P1 (No. 1), 29 atoms in the conventional cell
Cell: a = 5.151 Å, b = 7.089 Å, c = 7.965 Å, α = 97.40 °, β = 100.72 °, γ = 108.88 °
Mg ×1 at 0.2579 0.2582 0.6846; neighbours 1 H at 1.85 Å, 4 O at 1.93–2.10 Å
Al ×1 at 0.3204 0.8117 0.8319; neighbours 6 O at 1.85–1.95 Å
Al ×1 at 0.5901 0.1924 0.0940; neighbours 5 O at 1.71–1.96 Å
Al ×1 at 0.7024 0.6379 0.6928; neighbours 6 O at 1.82–2.02 Å
Al ×1 at 0.2379 0.3475 0.2862; neighbours 5 O at 1.72–1.97 Å
H ×1 at 0.9818 0.6093 0.9786; neighbours 1 O at 0.97 Å
H ×1 at 0.9499 0.2009 0.7835; neighbours 1 Mg at 1.85 Å
H ×1 at 0.8739 0.2252 0.4405; neighbours 1 O at 0.96 Å
H ×1 at 0.0744 0.6750 0.5265; neighbours 1 O at 0.96 Å
H ×1 at 0.7823 0.3158 0.7122; neighbours 1 O at 0.98 Å
H ×1 at 0.5047 0.7017 0.4151; neighbours 1 O at 0.96 Å
H ×1 at 0.7542 0.8977 0.0556; neighbours 1 O at 0.96 Å
H ×1 at 0.1522 0.1066 0.8855; neighbours 1 O at 0.99 Å
H ×1 at 0.4169 0.5293 0.9272; neighbours 1 O at 0.98 Å
H ×1 at 0.6604 0.5358 0.1812; neighbours 1 O at 0.96 Å
H ×1 at 0.3213 0.0214 0.2982; neighbours 1 O at 0.95 Å
H ×1 at 0.7491 0.0087 0.7361; neighbours 1 O at 0.99 Å
O ×1 at 0.9860 0.7174 0.9149; neighbours 1 H at 0.97 Å, 2 Al at 1.91–1.96 Å
O ×1 at 0.9397 0.3433 0.1434; neighbours 2 Al at 1.71 Å
O ×1 at 0.0583 0.2183 0.4442; neighbours 1 H at 0.96 Å, 1 Al at 1.86 Å, 1 Mg at 1.93 Å
O ×1 at 0.0369 0.7500 0.6225; neighbours 1 H at 0.96 Å, 2 Al at 1.87–1.90 Å
O ×1 at 0.6446 0.3676 0.6514; neighbours 1 H at 0.98 Å, 1 Al at 1.82 Å, 1 Mg at 1.97 Å
O ×1 at 0.4519 0.5751 0.4541; neighbours 1 H at 0.96 Å, 2 Al at 1.83–1.99 Å
O ×1 at 0.5805 0.9216 0.0552; neighbours 1 H at 0.96 Å, 2 Al at 1.89–1.91 Å
O ×1 at 0.3340 0.0926 0.8770; neighbours 1 H at 0.99 Å, 2 Al at 1.86–1.95 Å, 1 Mg at 2.10 Å
O ×1 at 0.3792 0.5602 0.8102; neighbours 1 H at 0.98 Å, 2 Al at 1.89–2.02 Å, 1 Mg at 2.08 Å
O ×1 at 0.4801 0.4321 0.1244; neighbours 1 H at 0.96 Å, 2 Al at 1.96 Å
O ×1 at 0.3875 0.1453 0.2578; neighbours 1 H at 0.95 Å, 2 Al at 1.81–1.84 Å
O ×1 at 0.6097 0.8691 0.7170; neighbours 1 H at 0.99 Å, 2 Al at 1.85 Å
Volume 264.7 Å³ per formula unit, formation energy -55.03 eV per formula unit

### MgAl4H12O12
Space group P1 (No. 1), 29 atoms in the conventional cell
Cell: a = 4.955 Å, b = 7.088 Å, c = 7.443 Å, α = 73.64 °, β = 77.31 °, γ = 78.21 °
Mg ×1 at 0.5550 0.5558 0.9623; neighbours 3 O at 2.13–2.18 Å
Al ×1 at 0.5220 0.8560 0.1974; neighbours 6 O at 1.85–2.00 Å
Al ×1 at 0.4758 0.1344 0.8308; neighbours 6 O at 1.85–1.94 Å
Al ×1 at 0.0169 0.6722 0.3592; neighbours 6 O at 1.84–1.96 Å
Al ×1 at 0.9928 0.2977 0.6490; neighbours 6 O at 1.87–1.97 Å
H ×1 at 0.1147 0.9792 0.4136; neighbours 1 O at 0.96 Å
H ×1 at 0.9361 0.9346 0.7596; neighbours 1 O at 0.97 Å
H ×1 at 0.4932 0.4799 0.6573; neighbours 1 O at 0.97 Å
H ×1 at 0.5195 0.5018 0.3302; neighbours 1 O at 0.97 Å
H ×1 at 0.0407 0.6027 0.7126; neighbours 1 O at 0.99 Å
H ×1 at 0.9809 0.3528 0.2924; neighbours 1 O at 0.97 Å
H ×1 at 0.7685 0.1319 0.0529; neighbours 1 O at 0.97 Å
H ×1 at 0.2101 0.8680 0.9848; neighbours 1 O at 0.98 Å
H ×1 at 0.5813 0.8618 0.5259; neighbours 1 O at 0.96 Å
H ×1 at 0.4822 0.1904 0.4797; neighbours 1 O at 0.96 Å
H ×1 at 0.0530 0.3506 0.9435; neighbours 1 O at 1.00 Å
H ×1 at 0.9355 0.6582 0.0416; neighbours 1 O at 1.02 Å
O ×1 at 0.1548 0.9138 0.3118; neighbours 1 H at 0.96 Å, 2 Al at 1.85–1.89 Å
O ×1 at 0.8361 0.0627 0.7051; neighbours 1 H at 0.97 Å, 2 Al at 1.87–1.88 Å
O ×1 at 0.6019 0.3922 0.7510; neighbours 1 H at 0.97 Å, 2 Al at 1.94–1.97 Å, 1 Mg at 2.15 Å
O ×1 at 0.4036 0.5914 0.2430; neighbours 1 H at 0.97 Å, 2 Al at 1.96–2.00 Å, 1 Mg at 2.13 Å
O ×1 at 0.1039 0.5504 0.5971; neighbours 1 H at 0.99 Å, 2 Al at 1.84–1.89 Å
O ×1 at 0.9145 0.4088 0.4014; neighbours 1 H at 0.97 Å, 2 Al at 1.88–1.96 Å
O ×1 at 0.5724 0.1165 0.0738; neighbours 1 H at 0.97 Å, 2 Al at 1.86–1.93 Å
O ×1 at 0.4122 0.8702 0.9499; neighbours 1 H at 0.98 Å, 2 Al at 1.89–2.00 Å, 1 Mg at 2.18 Å
O ×1 at 0.6485 0.7890 0.4298; neighbours 1 H at 0.96 Å, 2 Al at 1.87 Å
O ×1 at 0.3517 0.1573 0.5953; neighbours 1 H at 0.96 Å, 2 Al at 1.87–1.94 Å
O ×1 at 0.0990 0.2299 0.8907; neighbours 1 H at 1.00 Å, 2 Al at 1.85–1.89 Å
O ×1 at 0.8996 0.7580 0.1232; neighbours 1 H at 1.02 Å, 2 Al at 1.87 Å
Volume 241.8 Å³ per formula unit, formation energy -53.03 eV per formula unit

* * *

Crystal structures (±5 kJ/mol per atom)

MgAl4H12O12
Space group P1 (No. 1), 29 atoms in the conventional cell
Cell: a = 5.094 Å, b = 6.725 Å, c = 7.345 Å, α = 78.21 °, β = 70.50 °, γ = 68.36 °
Mg ×1 at 0.4989 0.4860 0.5311
Al ×1 at 0.5010 0.8264 0.1792
Al ×1 at 0.5059 0.1435 0.8418
Al ×1 at 0.0022 0.6637 0.3497
Al ×1 at 0.0300 0.3045 0.6866
H ×1 at 0.9551 0.0473 0.2730
H ×1 at 0.9843 0.9923 0.6060
H ×1 at 0.5297 0.5278 0.8752
H ×1 at 0.5615 0.4193 0.2207
H ×1 at 0.9177 0.7012 0.7087
H ×1 at 0.0433 0.2838 0.3373
H ×1 at 0.6289 0.1550 0.1484
H ×1 at 0.2871 0.8588 0.9095
H ×1 at 0.5187 0.9206 0.4995
H ×1 at 0.7781 0.2370 0.2169
H ×1 at 0.9663 0.2660 0.0453
H ×1 at 0.9968 0.5620 0.0386
O ×1 at 0.0952 0.9110 0.3128
O ×1 at 0.9267 0.0519 0.7282
O ×1 at 0.6045 0.4183 0.7874
O ×1 at 0.4168 0.5628 0.2609
O ×1 at 0.0453 0.6025 0.6125
O ×1 at 0.9579 0.3866 0.4326
O ×1 at 0.5130 0.0989 0.0998
O ×1 at 0.4726 0.8567 0.9197
O ×1 at 0.5884 0.7912 0.4316
O ×1 at 0.4282 0.1982 0.6058
O ×1 at 0.0971 0.3025 0.9188
O ×1 at 0.9152 0.6837 0.1154
Volume 219.5 Å³ per formula unit, formation energy −5469 kJ/mol

MgAl4H12O12
Space group P1 (No. 1), 29 atoms in the conventional cell
Cell: a = 5.112 Å, b = 6.975 Å, c = 7.048 Å, α = 79.06 °, β = 69.45 °, γ = 69.49 °
Mg ×1 at 0.0771 0.9062 0.9676
Al ×1 at 0.4773 0.1821 0.8498
Al ×1 at 0.5069 0.8076 0.1817
Al ×1 at 0.9709 0.3494 0.6885
Al ×1 at 0.0379 0.6529 0.3407
H ×1 at 0.5607 0.4314 0.0057
H ×1 at 0.2803 0.7254 0.7420
H ×1 at 0.2391 0.7676 0.5601
H ×1 at 0.6560 0.3262 0.5035
H ×1 at 0.5798 0.6668 0.6622
H ×1 at 0.3308 0.2875 0.3254
H ×1 at 0.0997 0.1639 0.2089
H ×1 at 0.7794 0.8121 0.7943
H ×1 at 0.2164 0.5460 0.7974
H ×1 at 0.9290 0.4991 0.0969
H ×1 at 0.7066 0.0291 0.3414
H ×1 at 0.3323 0.9987 0.6249
O ×1 at 0.6820 0.3021 0.9394
O ×1 at 0.3213 0.6781 0.0978
O ×1 at 0.2177 0.8022 0.4227
O ×1 at 0.7510 0.2312 0.5964
O ×1 at 0.7982 0.6227 0.6151
O ×1 at 0.2374 0.3850 0.4267
O ×1 at 0.2580 0.0819 0.1069
O ×1 at 0.7217 0.9052 0.8994
O ×1 at 0.1671 0.4149 0.8373
O ×1 at 0.8160 0.5729 0.2186
O ×1 at 0.7519 0.9135 0.2672
O ×1 at 0.2489 0.0887 0.7333
Volume 219.8 Å³ per formula unit, formation energy −5420 kJ/mol

Mg7Al6TiH8Si8O38
Space group P1 (No. 1), 68 atoms in the conventional cell
Cell: a = 4.989 Å, b = 12.079 Å, c = 12.108 Å, α = 60.14 °, β = 89.67 °, γ = 89.39 °
Mg: neighbours 6 O at 1.98–2.24 Å
Ti: neighbours 6 O at 1.94–1.97 Å
Al: neighbours 6 O at 1.82–2.19 Å
Si: neighbours 4 O at 1.59–1.66 Å
H: neighbours 1 O at 0.97 Å
O: neighbours 0 to 1 Si at 1.59–1.66 Å, 0 to 2 Al at 1.82–2.19 Å, 0 to 2 Mg at 1.98–2.24 Å, 0 to 1 H at 0.97 Å, 0 to 1 Ti at 1.94–1.97 Å
Volume 632.7 Å³ per formula unit, formation energy −19123 kJ/mol

NaMn6Al3H42S2O38
Space group R-3 (No. 148), 276 atoms in the conventional cell
Cell: a = 9.452 Å, c = 32.725 Å
Na ×3 at 0.6667 0.3333 0.3333
Mn ×18 at 0.6679 0.6682 0.1666
Al ×6 at 0.6667 0.3333 0.1687
Al ×3 at 0.3333 0.6667 0.1667
H ×18 at 0.0838 0.8971 0.2257
H ×18 at 0.4723 0.2499 0.2283
H ×18 at 0.4558 0.5905 0.2264
H ×18 at 0.4802 0.6504 0.2973
H ×18 at 0.6554 0.7350 0.2799
H ×18 at 0.5041 0.4264 0.2814
H ×18 at 0.3473 0.2598 0.2868
S ×6 at 0.0000 0.0000 0.2957
O ×6 at 0.3333 0.6667 0.3258
O ×18 at 0.0524 0.8859 0.2809
O ×18 at 0.0961 0.9003 0.1963
O ×18 at 0.4685 0.2344 0.1988
O ×18 at 0.4338 0.5696 0.1973
O ×18 at 0.5495 0.6365 0.2775
O ×18 at 0.4646 0.3094 0.2833
Volume 844.0 Å³ per formula unit, formation energy −13705 kJ/mol

MnAlH15P2O15
Space group P-1 (No. 2), 68 atoms in the conventional cell
Cell: a = 6.844 Å, b = 9.362 Å, c = 9.880 Å, α = 100.20 °, β = 107.59 °, γ = 97.17 °
Mn ×2 at 0.3068 0.7103 0.0485
Al ×1 at 0.5000 0.5000 0.5000
Al ×1 at 0.0000 0.5000 0.5000
P ×2 at 0.7269 0.7091 0.3461
P ×2 at 0.8846 0.7110 0.7444
H ×2 at 0.8734 0.8879 0.5349
H ×2 at 0.6974 0.3147 0.4501
H ×2 at 0.9641 0.9547 0.7895
H ×2 at 0.3218 0.6884 0.3141
H ×2 at 0.0829 0.6706 0.2584
H ×2 at 0.2837 0.4128 0.9268
H ×2 at 0.1560 0.4105 0.0357
H ×2 at 0.5098 0.6579 0.8182
H ×2 at 0.2812 0.6794 0.7728
H ×2 at 0.4671 0.0138 0.1856
H ×2 at 0.3146 0.0017 0.0274
H ×2 at 0.7768 0.8512 0.1311
H ×2 at 0.9157 0.8509 0.0309
H ×2 at 0.4620 0.1017 0.3905
H ×2 at 0.6655 0.0352 0.4104
O ×2 at 0.6287 0.7173 0.1886
O ×2 at 0.9010 0.6218 0.3642
O ×2 at 0.5675 0.6563 0.4139
O ×2 at 0.6662 0.6193 0.6908
O ×2 at 0.0181 0.6543 0.6569
O ×2 at 0.9915 0.7277 0.9073
O ×2 at 0.8224 0.8783 0.4294
O ×2 at 0.7285 0.4215 0.4819
O ×2 at 0.8579 0.8715 0.7165
O ×2 at 0.2073 0.7115 0.2396
O ×2 at 0.2298 0.4743 0.9920
O ×2 at 0.4064 0.6937 0.8575
O ×2 at 0.3835 0.9446 0.0946
O ×2 at 0.8594 0.9157 0.0926
O ×2 at 0.5945 0.1109 0.3739
Volume 291.6 Å³ per formula unit, formation energy −5525 kJ/mol

MnAlH15P2O15
Space group P1 (No. 1), 68 atoms in the conventional cell
Cell: a = 6.842 Å, b = 9.542 Å, c = 9.739 Å, α = 99.62 °, β = 107.80 °, γ = 99.47 °
Mn: neighbours 6 O at 2.15–2.20 Å
Al: neighbours 6 O at 1.84–1.92 Å
P: neighbours 4 O at 1.51–1.59 Å
H: neighbours 1 O at 0.96–1.00 Å
O: neighbours 0 to 2 H at 0.96–1.00 Å, 0 to 1 Mn at 2.15–2.20 Å, 0 to 1 P at 1.51–1.59 Å, 0 to 2 Al at 1.84–1.92 Å
Volume 290.5 Å³ per formula unit, formation energy −5523 kJ/mol

MnAl2H20P2O16
Space group P-1 (No. 2), 82 atoms in the conventional cell
Cell: a = 6.951 Å, b = 10.203 Å, c = 10.510 Å, α = 108.18 °, β = 91.87 °, γ = 109.76 °
Mn ×2 at 0.8638 0.2209 0.4930
Al ×2 at 0.9909 0.2498 0.9986
Al ×1 at 0.5000 0.5000 0.0000
Al ×1 at 0.5000 0.0000 0.0000
P ×2 at 0.8268 0.4041 0.8165
P ×2 at 0.9146 0.0450 0.1754
H ×2 at 0.4936 0.1840 0.5161
H ×2 at 0.7241 0.9399 0.8409
H ×2 at 0.7001 0.6490 0.7274
H ×2 at 0.2497 0.3999 0.6759
H ×2 at 0.4436 0.6242 0.8425
H ×2 at 0.8758 0.4515 0.3868
H ×2 at 0.2993 0.1531 0.6555
H ×2 at 0.6378 0.2125 0.9405
H ×2 at 0.9398 0.0225 0.6265
H ×2 at 0.3158 0.2391 0.9448
H ×2 at 0.9405 0.3311 0.2840
H ×2 at 0.4947 0.1332 0.2496
H ×2 at 0.2223 0.5472 0.8708
H ×2 at 0.5301 0.3806 0.4486
H ×2 at 0.7036 0.6298 0.4718
H ×2 at 0.3902 0.2196 0.6967
H ×2 at 0.5847 0.4033 0.5183
H ×2 at 0.6353 0.5701 0.6893
H ×2 at 0.3968 0.0288 0.4095
H ×2 at 0.8892 0.1593 0.7117
O ×2 at 0.9335 0.0791 0.3290
O ×2 at 0.5192 0.1206 0.4341
O ×2 at 0.8685 0.3502 0.3618
O ×2 at 0.9679 0.0593 0.8783
O ×2 at 0.2800 0.3250 0.9863
O ×2 at 0.9251 0.3004 0.8474
O ×2 at 0.3539 0.5319 0.8509
O ×2 at 0.3118 0.0321 0.8933
O ×2 at 0.6993 0.1735 0.9962
O ×2 at 0.9832 0.8100 0.8517
O ×2 at 0.6293 0.3916 0.8810
O ×2 at 0.8618 0.0852 0.6188
O ×2 at 0.7785 0.3569 0.6631
O ×2 at 0.5765 0.8812 0.8374
O ×2 at 0.9887 0.5632 0.8780
O ×2 at 0.8128 0.6287 0.4179
Volume 329.3 Å³ per formula unit, formation energy −6165 kJ/mol

MnAlH4PO7
Space group Cmce (No. 64), 112 atoms in the conventional cell
Cell: a = 7.361 Å, b = 10.555 Å, c = 12.862 Å
Mn ×8 at 0.2500 0.1067 0.7500
Al ×8 at 0.7500 0.7500 0.5000
P ×8 at 0.0000 0.3584 0.8236
H ×8 at 0.0000 0.2758 0.6350
H ×8 at 0.0000 0.6111 0.4454
H ×16 at 0.2128 0.0345 0.5688
O ×8 at 0.0000 0.2440 0.7483
O ×16 at 0.8320 0.8536 0.6060
O ×8 at 0.0000 0.9820 0.7375
O ×8 at 0.0000 0.2971 0.5561
O ×16 at 0.2614 0.1157 0.5884
Volume 124.9 Å³ per formula unit, formation energy −2811 kJ/mol